# Relaxed crystal structures (calculated, from a machine-learned potential, ±0.03 eV per atom)

BiP2O7
Space group P1 (No. 1), 20 atoms in the conventional cell
Cell: a = 4.880 Å, b = 7.155 Å, c = 8.550 Å, α = 88.71 °, β = 89.56 °, γ = 70.22 °
Bi ×1 at 0.2156 0.2545 0.0553
Bi ×1 at 0.7762 0.7130 0.5459
P ×1 at 0.8275 0.0916 0.3027
P ×1 at 0.1837 0.9172 0.7501
P ×1 at 0.4024 0.4652 0.3755
P ×1 at 0.5872 0.5344 0.8688
O ×1 at 0.6106 0.5874 0.3719
O ×1 at 0.3560 0.8944 0.5948
O ×1 at 0.7046 0.1157 0.1396
O ×1 at 0.2570 0.4864 0.2202
O ×1 at 0.0985 0.1164 0.8167
O ×1 at 0.1069 0.1324 0.3110
O ×1 at 0.8562 0.8843 0.3725
O ×1 at 0.8021 0.5088 0.9979
O ×1 at 0.5927 0.2429 0.4158
O ×1 at 0.3949 0.4102 0.8772
O ×1 at 0.1971 0.5206 0.5172
O ×1 at 0.9150 0.8535 0.7218
O ×1 at 0.7293 0.5066 0.7031
O ×1 at 0.3865 0.7645 0.8736
Volume 140.4 Å³ per formula unit, formation energy -19.88 eV per formula unit

BiP2O7
Space group P2_1/c (No. 14), 40 atoms in the conventional cell
Cell: a = 5.175 Å, b = 8.562 Å, c = 13.456 Å, β = 110.64 °
Bi ×4 at 0.5665 0.2980 0.7464
P ×4 at 0.0512 0.5394 0.8339
P ×4 at 0.1825 0.7167 0.4829
O ×4 at 0.7775 0.8840 0.2795
O ×4 at 0.3660 0.6992 0.5958
O ×4 at 0.2541 0.6241 0.4006
O ×4 at 0.8826 0.8433 0.9540
O ×4 at 0.2713 0.9217 0.2856
O ×4 at 0.1763 0.6021 0.9551
O ×4 at 0.9798 0.6353 0.1597
Volume 139.5 Å³ per formula unit, formation energy -19.09 eV per formula unit

BiP2O7
Space group P2_1 (No. 4), 40 atoms in the conventional cell
Cell: a = 8.966 Å, b = 4.953 Å, c = 13.047 Å, β = 103.20 °
Bi ×2 at 0.4863 0.7408 0.7695
Bi ×2 at 0.0214 0.7400 0.2676
P ×2 at 0.7665 0.7356 0.6077
P ×2 at 0.2625 0.7433 0.1083
P ×2 at 0.8320 0.2372 0.1224
P ×2 at 0.7252 0.7822 0.3720
O ×2 at 0.0231 0.8979 0.8252
O ×2 at 0.3604 0.1388 0.3465
O ×2 at 0.8462 0.3811 0.8291
O ×2 at 0.5858 0.6641 0.2985
O ×2 at 0.2652 0.5813 0.6346
O ×2 at 0.3150 0.8669 0.8723
O ×2 at 0.6954 0.9654 0.8497
O ×2 at 0.1245 0.1332 0.6398
O ×2 at 0.9183 0.5777 0.6403
O ×2 at 0.1951 0.5385 0.3729
O ×2 at 0.3882 0.9316 0.1008
O ×2 at 0.8494 0.2036 0.0058
O ×2 at 0.2879 0.1919 0.5138
O ×2 at 0.1564 0.4489 0.8309
Volume 141.0 Å³ per formula unit, formation energy -19.90 eV per formula unit

BiP2O7
Space group P-1 (No. 2), 20 atoms in the conventional cell
Cell: a = 6.658 Å, b = 6.704 Å, c = 7.033 Å, α = 68.98 °, β = 75.38 °, γ = 80.14 °
Bi ×2 at 0.2391 0.2703 0.2343
P ×2 at 0.7194 0.3717 0.2455
P ×2 at 0.8317 0.2531 0.6489
O ×2 at 0.3406 0.4044 0.8931
O ×2 at 0.0578 0.1954 0.5614
O ×2 at 0.8045 0.3886 0.7868
O ×2 at 0.9337 0.2737 0.1696
O ×2 at 0.7223 0.4010 0.4603
O ×2 at 0.7096 0.0567 0.7695
O ×2 at 0.5591 0.2142 0.2905
Volume 141.2 Å³ per formula unit, formation energy -19.30 eV per formula unit

BiP3O9
Space group P2_1/c (No. 14), 52 atoms in the conventional cell
Cell: a = 7.125 Å, b = 6.899 Å, c = 13.705 Å, β = 93.53 °
Bi ×4 at 0.2425 0.8637 0.0676
P ×4 at 0.7687 0.8152 0.1376
P ×4 at 0.7064 0.8947 0.3414
P ×4 at 0.2938 0.8993 0.3222
O ×4 at 0.5718 0.8407 0.0978
O ×4 at 0.9160 0.8893 0.0734
O ×4 at 0.2067 0.5369 0.0873
O ×4 at 0.7018 0.6883 0.3693
O ×4 at 0.2177 0.6790 0.7262
O ×4 at 0.8052 0.5835 0.7407
O ×4 at 0.2834 0.7299 0.9070
O ×4 at 0.5013 0.5266 0.8094
O ×4 at 0.8140 0.9044 0.6599
Volume 168.1 Å³ per formula unit, formation energy -29.03 eV per formula unit

BiPO5
Space group Fddd (No. 70), 112 atoms in the conventional cell, origin choice 2
Cell: a = 7.244 Å, b = 12.215 Å, c = 16.824 Å
Bi ×16 at 0.0000 0.0000 0.5000
P ×16 at 0.8750 0.8750 0.6621
O ×32 at 0.2031 0.8832 0.5353
O ×16 at 0.3750 0.8750 0.8036
O ×32 at 0.6411 0.7278 0.8586
Volume 93.0 Å³ per formula unit, formation energy -10.84 eV per formula unit

# Relaxed crystal structures (±0.7 kcal/mol per atom)

### BiP2O7
Space group P-1 (No. 2), 40 atoms in the conventional cell
Cell: a = 7.209 Å, b = 8.384 Å, c = 9.792 Å, α = 86.01 °, β = 71.96 °, γ = 86.50 °
Bi ×2; neighbours 6 O at 2.03–2.09 Å
Bi ×2; neighbours 6 O at 2.19–2.44 Å
P ×2; neighbours 4 O at 1.49–1.59 Å
P ×2; neighbours 4 O at 1.48–1.62 Å
P ×2; neighbours 4 O at 1.48–1.57 Å
P ×2; neighbours 4 O at 1.48–1.61 Å
O ×2; neighbours 1 P at 1.49 Å, 1 Bi at 2.30 Å
O ×2; neighbours 1 P at 1.48 Å, 1 Bi at 2.34 Å
O ×2; neighbours 1 P at 1.55 Å, 1 Bi at 2.03 Å
O ×2; neighbours 1 P at 1.55 Å, 1 Bi at 2.09 Å
O ×2; neighbours 2 P at 1.57–1.62 Å
O ×2; neighbours 1 P at 1.55 Å, 1 Bi at 2.06 Å
O ×2; neighbours 1 P at 1.54 Å, 1 Bi at 2.08 Å
O ×2; neighbours 1 P at 1.48 Å, 1 Bi at 2.38 Å
O ×2; neighbours 1 P at 1.57 Å, 1 Bi at 2.03 Å
O ×2; neighbours 2 P at 1.59–1.61 Å
O ×2; neighbours 1 P at 1.51 Å, 1 Bi at 2.19 Å
O ×2; neighbours 1 P at 1.48 Å, 1 Bi at 2.44 Å
O ×2; neighbours 1 P at 1.53 Å, 1 Bi at 2.06 Å
O ×2; neighbours 1 P at 1.49 Å, 1 Bi at 2.33 Å
Volume 140.2 Å³ per formula unit, formation energy -457 kcal/mol

### BiP2O7
Space group P2_1/c (No. 14), 40 atoms in the conventional cell
Cell: a = 8.003 Å, b = 8.085 Å, c = 9.767 Å, β = 119.23 °
Bi ×4; neighbours 6 O at 2.13–2.89 Å
P ×4; neighbours 4 O at 1.50–1.60 Å
P ×4; neighbours 4 O at 1.48–1.59 Å
O ×4; neighbours 1 P at 1.53 Å, 1 Bi at 2.13 Å
O ×4; neighbours 2 P at 1.59 Å
O ×4; neighbours 1 P at 1.51 Å, 2 Bi at 2.79–2.89 Å
O ×4; neighbours 1 P at 1.48 Å, 1 Bi at 2.36 Å
O ×4; neighbours 1 P at 1.50 Å, 1 Bi at 2.22 Å
O ×4; neighbours 1 P at 1.51 Å, 1 Bi at 2.13 Å
O ×4; neighbours 1 P at 1.56 Å
Volume 137.9 Å³ per formula unit, formation energy -438 kcal/mol